# Relaxed crystal structure (calculated, ±0.7 kcal/mol per atom)

Li2Ni2S3O12
Space group C2/c (No. 15), 76 atoms in the conventional cell
Cell: a = 12.712 Å, b = 8.431 Å, c = 8.593 Å, β = 116.11 °
Li ×8 at 0.7288 0.4052 0.0485
Ni ×8 at 0.8766 0.2503 0.4816
S ×8 at 0.8559 0.6044 0.3226
S ×4 at 0.0000 0.0605 0.2500
O ×8 at 0.5880 0.4605 0.3882
O ×8 at 0.8141 0.6902 0.4310
O ×8 at 0.8195 0.4367 0.3088
O ×8 at 0.7953 0.6638 0.1377
O ×8 at 0.9366 0.1589 0.3189
O ×8 at 0.9806 0.6214 0.3836
Volume 206.8 Å³ per formula unit, formation energy -766 kcal/mol

---

# Relaxed crystal structures

### Li3NiSb4O12
Space group P1 (No. 1), 20 atoms in the conventional cell
Cell: a = 5.143 Å, b = 5.472 Å, c = 7.511 Å, α = 94.72 °, β = 90.01 °, γ = 90.10 °
Li ×1; neighbours 6 O at 1.97–2.36 Å
Li ×1; neighbours 6 O at 1.97–2.31 Å
Li ×1; neighbours 6 O at 1.97–2.37 Å
Ni ×1; neighbours 6 O at 2.02–2.12 Å
Sb ×1; neighbours 6 O at 1.96–2.06 Å
Sb ×1; neighbours 6 O at 1.97–2.09 Å
Sb ×1; neighbours 6 O at 1.97–2.10 Å
Sb ×1; neighbours 6 O at 1.98–2.02 Å
O ×1; neighbours 2 Sb at 2.00–2.09 Å, 1 Li at 2.00 Å, 1 Ni at 2.12 Å
O ×1; neighbours 2 Li at 1.97–2.31 Å, 2 Sb at 1.97–1.99 Å
O ×1; neighbours 2 Li at 1.97–2.30 Å, 2 Sb at 1.98–2.02 Å
O ×1; neighbours 2 Sb at 1.99–2.03 Å, 1 Ni at 2.02 Å, 1 Li at 2.37 Å
O ×1; neighbours 2 Sb at 1.96–2.01 Å, 2 Li at 1.98–2.28 Å
O ×1; neighbours 2 Sb at 1.97–2.00 Å, 2 Li at 1.97–2.36 Å
O ×1; neighbours 2 Sb at 1.99–2.09 Å, 1 Ni at 2.03 Å, 1 Li at 2.33 Å
O ×1; neighbours 2 Sb at 1.99–2.06 Å, 1 Ni at 2.02 Å, 1 Li at 2.31 Å
O ×1; neighbours 2 Sb at 1.98–2.07 Å, 1 Li at 2.02 Å, 1 Ni at 2.12 Å
O ×1; neighbours 2 Li at 1.97–2.25 Å, 2 Sb at 1.98–2.03 Å
O ×1; neighbours 2 Sb at 1.98–2.10 Å, 1 Li at 2.00 Å, 1 Ni at 2.10 Å
O ×1; neighbours 2 Sb at 1.97–2.01 Å, 2 Li at 1.99–2.32 Å
Volume 210.7 Å³ per formula unit, formation energy -806 kcal/mol

### Li4Ni5Sb3O16
Space group P1 (No. 1), 28 atoms in the conventional cell
Cell: a = 5.866 Å, b = 5.938 Å, c = 9.400 Å, α = 89.10 °, β = 88.92 °, γ = 60.49 °
Li ×1; neighbours 4 O at 1.88–2.12 Å
Li ×1; neighbours 4 O at 1.79–2.39 Å
Li ×1; neighbours 4 O at 1.75–1.95 Å
Li ×1; neighbours 4 O at 1.93–1.99 Å
Ni ×1; neighbours 6 O at 2.08–2.16 Å
Ni ×1; neighbours 6 O at 1.99–2.09 Å
Ni ×1; neighbours 6 O at 2.02–2.14 Å
Ni ×1; neighbours 6 O at 1.88–1.93 Å
Ni ×1; neighbours 6 O at 1.89–2.13 Å
Sb ×1; neighbours 6 O at 1.93–2.02 Å
Sb ×1; neighbours 6 O at 1.93–2.03 Å
Sb ×1; neighbours 6 O at 1.97–2.02 Å
O ×1; neighbours 2 Ni at 1.92–2.13 Å, 1 Li at 1.95 Å, 1 Sb at 2.01 Å
O ×1; neighbours 1 Li at 1.99 Å, 2 Sb at 2.02 Å, 1 Ni at 2.16 Å
O ×1; neighbours 2 Sb at 2.01 Å, 1 Ni at 2.08 Å, 1 Li at 2.12 Å
O ×1; neighbours 1 Li at 1.75 Å, 2 Sb at 1.98 Å, 1 Ni at 1.99 Å
O ×1; neighbours 1 Li at 1.79 Å, 2 Ni at 1.88–2.13 Å, 1 Sb at 1.97 Å
O ×1; neighbours 2 Ni at 1.93–2.11 Å, 1 Li at 1.93 Å, 1 Sb at 1.98 Å
O ×1; neighbours 1 Li at 1.94 Å, 1 Sb at 1.95 Å, 2 Ni at 2.04–2.12 Å
O ×1; neighbours 1 Li at 1.93 Å, 1 Sb at 1.94 Å, 2 Ni at 2.02–2.09 Å
O ×1; neighbours 2 Sb at 1.99 Å, 1 Ni at 2.12 Å
O ×1; neighbours 1 Li at 1.82 Å, 3 Ni at 1.93–2.08 Å
O ×1; neighbours 2 Ni at 1.92–2.14 Å, 2 Li at 1.99–2.39 Å, 1 Sb at 2.02 Å
O ×1; neighbours 2 Ni at 1.92–2.12 Å, 1 Li at 1.93 Å, 1 Sb at 1.99 Å
O ×1; neighbours 2 Ni at 1.89–2.10 Å, 1 Sb at 1.98 Å, 1 Li at 1.99 Å
O ×1; neighbours 1 Li at 1.87 Å, 1 Sb at 1.93 Å, 2 Ni at 2.02–2.09 Å
O ×1; neighbours 1 Li at 1.88 Å, 3 Ni at 1.89–2.08 Å
O ×1; neighbours 1 Li at 1.88 Å, 1 Sb at 1.93 Å, 2 Ni at 2.03–2.08 Å
Volume 284.9 Å³ per formula unit, formation energy -1026 kcal/mol

### LiNiSbO4
Space group Pnma (No. 62), 28 atoms in the conventional cell
Cell: a = 10.523 Å, b = 5.923 Å, c = 5.115 Å
Li ×4; neighbours 6 O at 1.98–2.34 Å
Ni ×4; neighbours 6 O at 2.04–2.18 Å
Sb ×4; neighbours 4 O at 1.86–1.89 Å
O ×4; neighbours 1 Sb at 1.86 Å, 2 Li at 1.98 Å, 1 Ni at 2.06 Å
O ×8; neighbours 1 Sb at 1.89 Å, 2 Ni at 2.04–2.18 Å, 1 Li at 2.34 Å
O ×4; neighbours 1 Sb at 1.88 Å, 1 Ni at 2.04 Å, 2 Li at 2.26 Å
Volume 79.7 Å³ per formula unit, formation energy -252 kcal/mol

### Li2Ni3SbO8
Space group R-3c (No. 167), 84 atoms in the conventional cell
Cell: a = 5.756 Å, c = 29.324 Å
Li ×12; neighbours 4 O at 1.91–2.13 Å
Ni ×18; neighbours 6 O at 1.89–2.08 Å
Sb ×6; neighbours 6 O at 1.98 Å
O ×12; neighbours 3 Ni at 1.89 Å, 1 Li at 2.13 Å
O ×36; neighbours 1 Li at 1.91 Å, 2 Ni at 1.92–2.08 Å, 1 Sb at 1.98 Å
Volume 140.2 Å³ per formula unit, formation energy -487 kcal/mol